## Polymorphs of BeP2 (calculated, machine-learned potential, ±7 meV/atom)

a) Imma, 47.7 Å³ per formula unit, relative energy 630 meV/atom
   Be: 2 P at 2.25 Å, 2 Be at 2.28 Å
   P: 2 P at 2.19 Å, 2 Be at 2.25 Å
   P: 4 P at 2.19 Å

b) C2/c, 46.7 Å³ per formula unit, relative energy 0 meV/atom
   Be: 4 P at 2.12–2.18 Å
   Be: 4 P at 2.11–2.17 Å
   P: 2 Be at 2.18 Å, 2 P at 2.20 Å
   P: 2 Be at 2.17 Å, 2 P at 2.20 Å
   P: 2 Be at 2.17 Å, 2 P at 2.19 Å
   P: 2 Be at 2.12 Å, 2 P at 2.20 Å
   P: 2 Be at 2.11 Å, 2 P at 2.19 Å